Relaxed crystal structures (computed, ±0.05 eV per atom)

LiFe2P2O8
Space group P1 (No. 1), 39 atoms in the conventional cell
Cell: a = 7.428 Å, b = 7.761 Å, c = 9.351 Å, α = 89.45 °, β = 88.79 °, γ = 62.39 °
Li ×1 at 0.9425 0.8044 0.2399; neighbours 4 O at 1.88–2.03 Å
Li ×1 at 0.7445 0.1917 0.7416; neighbours 4 O at 1.81–2.02 Å
Li ×1 at 0.1697 0.0495 0.2250; neighbours 4 O at 1.86–2.06 Å
Fe ×1 at 0.9270 0.4518 0.0271; neighbours 5 O at 1.87–2.03 Å
Fe ×1 at 0.4412 0.6316 0.0228; neighbours 5 O at 1.94–2.17 Å
Fe ×1 at 0.5716 0.1178 0.0552; neighbours 4 O at 1.91–2.18 Å
Fe ×1 at 0.6510 0.9249 0.5472; neighbours 3 O at 1.92–1.96 Å
Fe ×1 at 0.3809 0.5484 0.5350; neighbours 5 O at 1.84–2.07 Å
Fe ×1 at 0.0740 0.3684 0.5269; neighbours 5 O at 1.86–2.09 Å
P ×1 at 0.0342 0.9736 0.5051; neighbours 4 O at 1.50–1.55 Å
P ×1 at 0.9994 0.0218 0.0003; neighbours 4 O at 1.48–1.58 Å
P ×1 at 0.6960 0.6152 0.3220; neighbours 4 O at 1.52–1.55 Å
P ×1 at 0.6852 0.6037 0.7238; neighbours 4 O at 1.52–1.55 Å
P ×1 at 0.2841 0.3853 0.2263; neighbours 4 O at 1.53–1.56 Å
P ×1 at 0.3083 0.3760 0.8198; neighbours 4 O at 1.50–1.58 Å
O ×1 at 0.0455 0.9424 0.3460; neighbours 1 P at 1.50 Å, 2 Li at 1.86 Å
O ×1 at 0.9717 0.0583 0.8451; neighbours 1 P at 1.48 Å, 1 Li at 1.81 Å
O ×1 at 0.9410 0.2148 0.0864; neighbours 1 P at 1.58 Å, 1 Fe at 1.87 Å, 1 Li at 2.06 Å
O ×1 at 0.8783 0.4321 0.3763; neighbours 1 P at 1.53 Å, 1 Fe at 1.94 Å
O ×1 at 0.8949 0.5529 0.6595; neighbours 1 P at 1.53 Å, 1 Fe at 1.89 Å
O ×1 at 0.6123 0.4648 0.6611; neighbours 1 P at 1.54 Å, 1 Fe at 1.95 Å, 1 Li at 2.02 Å
O ×1 at 0.6995 0.5736 0.8883; neighbours 1 P at 1.55 Å, 2 Fe at 2.00–2.14 Å
O ×1 at 0.6843 0.6120 0.1571; neighbours 1 P at 1.55 Å, 2 Fe at 2.03–2.17 Å
O ×1 at 0.8560 0.9428 0.0656; neighbours 1 P at 1.57 Å, 1 Li at 1.90 Å, 1 Fe at 1.91 Å
O ×1 at 0.7209 0.7963 0.3606; neighbours 1 P at 1.55 Å, 1 Fe at 1.96 Å, 1 Li at 2.00 Å
O ×1 at 0.4972 0.6356 0.3865; neighbours 1 P at 1.52 Å, 1 Fe at 1.90 Å
O ×1 at 0.8107 0.0600 0.5606; neighbours 1 P at 1.55 Å, 1 Li at 1.92 Å, 1 Fe at 1.92 Å
O ×1 at 0.5429 0.8146 0.6878; neighbours 1 P at 1.52 Å, 1 Fe at 1.92 Å
O ×1 at 0.5121 0.1979 0.8564; neighbours 1 P at 1.55 Å, 1 Fe at 1.95 Å, 1 Li at 1.99 Å
O ×1 at 0.2154 0.8877 0.0533; neighbours 1 P at 1.54 Å, 1 Fe at 1.94 Å, 1 Li at 1.97 Å
O ×1 at 0.3360 0.1724 0.2018; neighbours 1 P at 1.53 Å, 1 Li at 1.89 Å, 1 Fe at 2.08 Å
O ×1 at 0.4608 0.4036 0.1534; neighbours 1 P at 1.53 Å, 2 Fe at 2.09–2.18 Å
O ×1 at 0.2658 0.4266 0.3906; neighbours 1 P at 1.56 Å, 2 Fe at 2.07–2.09 Å
O ×1 at 0.2988 0.3698 0.6513; neighbours 1 P at 1.58 Å, 2 Fe at 2.05 Å
O ×1 at 0.1230 0.1119 0.5440; neighbours 1 P at 1.55 Å, 1 Fe at 1.86 Å
O ×1 at 0.1350 0.3474 0.8860; neighbours 1 P at 1.52 Å, 1 Fe at 1.89 Å
O ×1 at 0.3030 0.5627 0.8663; neighbours 1 P at 1.50 Å, 1 Fe at 2.02 Å
O ×1 at 0.0821 0.5292 0.1605; neighbours 1 P at 1.53 Å, 1 Fe at 1.99 Å, 1 Li at 2.03 Å
O ×1 at 0.1554 0.7786 0.5825; neighbours 1 P at 1.54 Å, 1 Fe at 1.84 Å
Volume 159.2 Å³ per formula unit, formation energy -28.95 eV per formula unit

---

Na3Al2P3O12
Space group Ia-3d (No. 230), 160 atoms in the conventional cell
Cell: a = 11.536 Å
Na ×24 at 0.5000 0.2500 0.8750; neighbours 8 O at 2.29–2.46 Å
Al ×16 at 0.7500 0.2500 0.7500; neighbours 6 O at 1.91 Å
P ×24 at 0.5000 0.2500 0.1250; neighbours 4 O at 1.54 Å
O ×96 at 0.0964 0.2932 0.7931; neighbours 1 P at 1.54 Å, 1 Al at 1.91 Å, 2 Na at 2.29–2.46 Å
Volume 191.9 Å³ per formula unit, formation energy -56.61 eV per formula unit
Same arrangement of atoms: Cd3Al2Ge3O12, Li3Fe2Ge3O12, Al2Ti3Si3O12, Mg2Lu3Si3O12

---

NaBaCeBiO6
Space group Pnnn (No. 48), 40 atoms in the conventional cell, origin choice 2
Cell: a = 8.427 Å, b = 8.468 Å, c = 8.472 Å
Ba ×2 at 0.7500 0.7500 0.7500; neighbours 12 O at 2.86–3.13 Å
Ba ×2 at 0.2500 0.2500 0.7500; neighbours 12 O at 2.70–3.40 Å
Na ×2 at 0.2500 0.7500 0.2500; neighbours 4 O at 2.60 Å
Na ×2 at 0.7500 0.2500 0.2500; neighbours 4 O at 2.59 Å
Ce ×4 at 0.5000 0.5000 0.5000; neighbours 6 O at 2.20–2.22 Å
Bi ×4 at 0.0000 0.0000 0.0000; neighbours 6 O at 2.08 Å
O ×8 at 0.5341 0.7568 0.4850; neighbours 1 Bi at 2.08 Å, 1 Ce at 2.20 Å, 2 Ba at 2.70–2.89 Å
O ×8 at 0.7577 0.4797 0.5473; neighbours 1 Bi at 2.09 Å, 1 Ce at 2.22 Å, 1 Na at 2.60 Å, 2 Ba at 2.86–3.40 Å
O ×8 at 0.4560 0.5237 0.7578; neighbours 1 Bi at 2.09 Å, 1 Ce at 2.22 Å, 1 Na at 2.59 Å, 2 Ba at 2.90–3.13 Å
Volume 151.1 Å³ per formula unit, formation energy -24.04 eV per formula unit

---

La2CoIr
Space group Amm2 (No. 38), 8 atoms in the conventional cell
Cell: a = 4.111 Å, b = 4.194 Å, c = 10.985 Å
La ×2 at 0.0000 0.5000 0.8934; neighbours 4 Co at 3.06 Å, 3 Ir at 3.11–3.19 Å, 10 La at 3.76–4.19 Å
La ×2 at 0.5000 0.5000 0.6068; neighbours 4 Ir at 3.06 Å, 3 Co at 3.11–3.20 Å, 10 La at 3.76–4.19 Å
Co ×2 at 0.5000 0.0000 0.8158; neighbours 2 Ir at 2.51 Å, 7 La at 3.06–3.20 Å
Ir ×2 at 0.0000 0.0000 0.6840; neighbours 2 Co at 2.51 Å, 7 La at 3.06–3.19 Å
Volume 94.7 Å³ per formula unit, formation energy -1.20 eV per formula unit

---

Li7NiN4
Space group P-43n (No. 218), 96 atoms in the conventional cell
Cell: a = 9.497 Å
Li ×12 at 0.5000 0.7614 0.5000; neighbours 4 N at 2.06–2.15 Å
Li ×24 at 0.7581 0.0162 0.2500; neighbours 4 N at 2.00–2.18 Å
Li ×8 at 0.2353 0.7647 0.7647; neighbours 4 N at 2.04–2.14 Å
Li ×6 at 0.5000 0.0000 0.5000; neighbours 4 N at 2.07 Å
Li ×6 at 0.2500 0.0000 0.5000; neighbours 4 N at 2.11 Å
Ni ×2 at 0.5000 0.5000 0.5000; neighbours 4 N at 1.83 Å
Ni ×6 at 0.5000 0.0000 0.7500; neighbours 4 N at 1.87 Å
N ×24 at 0.8573 0.3889 0.1218; neighbours 1 Ni at 1.87 Å, 7 Li at 2.00–2.15 Å
N ×8 at 0.1110 0.1110 0.1110; neighbours 1 Ni at 1.83 Å, 7 Li at 2.04–2.18 Å
Volume 107.1 Å³ per formula unit, formation energy -2.85 eV per formula unit
Same arrangement of atoms: Li7ReN4, Li7MnN4, Li7CrN4

---

K3In
Space group Fm-3m (No. 225), 16 atoms in the conventional cell
Cell: a = 9.022 Å
K ×8 at 0.2500 0.7500 0.7500; neighbours 10 K at 3.91–4.51 Å, 4 In at 3.91 Å
K ×4 at 0.0000 0.5000 0.0000; neighbours 8 K at 3.91 Å
In ×4 at 0.0000 0.0000 0.0000; neighbours 8 K at 3.91 Å
Volume 183.6 Å³ per formula unit, formation energy 0.29 eV per formula unit
Same arrangement of atoms: K3Sn, Ca3In, Na3Ge, Sr3Ca

---

SrPb2Ge12O27
Space group C2 (No. 5), 84 atoms in the conventional cell
Cell: a = 19.630 Å, b = 11.343 Å, c = 4.738 Å, β = 90.03 °
Sr ×2 at 0.0000 0.6726 0.0000; neighbours 10 O at 2.59–3.15 Å
Ge ×4 at 0.9100 0.9096 0.4997; neighbours 4 O at 1.75–1.78 Å
Ge ×2 at 0.0000 0.1802 0.5000; neighbours 4 O at 1.75–1.78 Å
Ge ×2 at 0.0000 0.9992 0.0000; neighbours 6 O at 1.89 Å
Ge ×4 at 0.1706 0.6802 0.6021; neighbours 4 O at 1.74–1.77 Å
Ge ×4 at 0.0745 0.4163 0.6039; neighbours 4 O at 1.73–1.77 Å
Ge ×4 at 0.2544 0.4041 0.6028; neighbours 4 O at 1.74–1.77 Å
Ge ×4 at 0.1664 0.5002 0.1114; neighbours 6 O at 1.85 Å
Pb ×4 at 0.6629 0.6626 0.0013; neighbours 8 O at 2.62–3.00 Å
O ×4 at 0.1073 0.7825 0.7075; neighbours 2 Ge at 1.77 Å, 1 Sr at 2.81 Å
O ×4 at 0.0539 0.2709 0.7085; neighbours 2 Ge at 1.77 Å, 1 Pb at 2.83 Å
O ×4 at 0.3376 0.4457 0.7071; neighbours 2 Ge at 1.77 Å, 1 Pb at 2.82 Å
O ×4 at 0.1246 0.6145 0.3314; neighbours 2 Ge at 1.74–1.86 Å, 1 Sr at 2.98 Å
O ×4 at 0.1305 0.3810 0.3338; neighbours 2 Ge at 1.73–1.85 Å, 1 Pb at 3.00 Å
O ×4 at 0.2441 0.5062 0.3334; neighbours 2 Ge at 1.74–1.85 Å, 1 Pb at 3.00 Å
O ×4 at 0.0301 0.8761 0.2378; neighbours 2 Ge at 1.75–1.89 Å, 1 Sr at 2.64 Å
O ×4 at 0.0468 0.1069 0.2378; neighbours 2 Ge at 1.75–1.90 Å, 1 Pb at 2.62 Å
O ×4 at 0.4230 0.5165 0.2371; neighbours 2 Ge at 1.76–1.89 Å, 1 Pb at 2.62 Å
O ×4 at 0.2560 0.2563 0.4988; neighbours 2 Ge at 1.75 Å
O ×2 at 0.0000 0.4894 0.5000; neighbours 2 Ge at 1.75 Å, 2 Sr at 3.15 Å
O ×4 at 0.2107 0.6085 0.8807; neighbours 2 Ge at 1.74–1.86 Å, 1 Pb at 2.62 Å
O ×4 at 0.0897 0.5122 0.8825; neighbours 2 Ge at 1.74–1.86 Å, 1 Sr at 2.59 Å
O ×4 at 0.1987 0.3792 0.8818; neighbours 2 Ge at 1.74–1.86 Å, 1 Pb at 2.62 Å
Volume 527.5 Å³ per formula unit, formation energy -83.46 eV per formula unit

---

LaMnNi4
Space group P-6m2 (No. 187), 6 atoms in the conventional cell
Cell: a = 5.112 Å, c = 3.970 Å
La ×1 at 0.3333 0.6667 0.0000; neighbours 3 Mn at 2.95 Å, 15 Ni at 2.95–3.24 Å, 8 La at 3.97–5.11 Å
Mn ×1 at 0.6667 0.3333 0.0000; neighbours 9 Ni at 2.49–2.95 Å, 3 La at 2.95 Å
Ni ×1 at 0.0000 0.0000 0.0000; neighbours 6 Ni at 2.45 Å, 3 Mn at 2.95 Å, 3 La at 2.95 Å
Ni ×3 at 0.3258 0.1629 0.5000; neighbours 6 Ni at 2.45–2.61 Å, 2 Mn at 2.49 Å, 4 La at 3.24 Å
Volume 89.9 Å³ per formula unit, formation energy -1.35 eV per formula unit
Same arrangement of atoms: CeCo4Al, CeNi4Zn

Relaxed crystal structures (±0.05 eV/atom)

### BeOs2Si
Space group Fm-3m (No. 225), 16 atoms in the conventional cell
Cell: a = 5.724 Å
Be ×4; neighbours 8 Os at 2.48 Å
Si ×4; neighbours 8 Os at 2.48 Å
Os ×8; neighbours 4 Be at 2.48 Å, 4 Si at 2.48 Å, 6 Os at 2.86 Å
Volume 46.9 Å³ per formula unit, formation energy -0.219 eV/atom
Same arrangement of atoms: Ac2InGa, LiCa2Pb, Lu2ZnTl, Lu2IrZn

---

### DySn2
Space group Cmcm (No. 63), 12 atoms in the conventional cell
Cell: a = 4.373 Å, b = 16.144 Å, c = 4.283 Å
Dy ×4; neighbours 10 Sn at 3.11–3.41 Å, 6 Dy at 3.85–4.37 Å
Sn ×4; neighbours 4 Sn at 3.06 Å, 4 Dy at 3.25–3.27 Å
Sn ×4; neighbours 2 Sn at 2.96 Å, 6 Dy at 3.11–3.41 Å
Volume 75.6 Å³ per formula unit, formation energy -0.718 eV/atom

---

### MgMoW2Te2Se2S2
Space group P1 (No. 1), 10 atoms in the conventional cell
Cell: a = 3.318 Å, b = 3.318 Å, c = 32.683 Å, α = 87.76 °, β = 87.39 °, γ = 60.00 °
Mg ×1; neighbours 1 S at 2.65 Å, 1 Te at 3.14 Å
Te ×1; neighbours 3 W at 2.69 Å, 1 Mg at 3.14 Å
Te ×1; neighbours 3 W at 2.69 Å
Mo ×1; neighbours 6 S at 2.43 Å
W ×1; neighbours 6 Se at 2.53 Å
W ×1; neighbours 6 Te at 2.69 Å, 6 W at 3.32 Å
Se ×1; neighbours 3 W at 2.53 Å
Se ×1; neighbours 3 W at 2.53 Å
S ×1; neighbours 3 Mo at 2.44 Å, 1 Mg at 2.65 Å
S ×1; neighbours 3 Mo at 2.43 Å
Volume 311.2 Å³ per formula unit, formation energy -0.427 eV/atom